# Crystal structure (computed, machine-learned potential, ±0.03 eV/atom)

NaNbO3
Space group Pca2_1 (No. 29), 40 atoms in the conventional cell
Cell: a = 5.545 Å, b = 5.472 Å, c = 15.500 Å
Na ×4 at 0.2928 0.7403 0.1247; neighbours 8 O at 2.41–2.73 Å
Na ×4 at 0.7375 0.2576 0.3741; neighbours 9 O at 2.32–2.97 Å
Nb ×4 at 0.7758 0.7535 0.9990; neighbours 6 O at 1.87–2.13 Å
Nb ×4 at 0.7271 0.7593 0.7485; neighbours 6 O at 1.87–2.13 Å
O ×4 at 0.7494 0.6838 0.3793; neighbours 2 Nb at 1.90–2.07 Å, 3 Na at 2.33–2.86 Å
O ×4 at 0.5311 0.4597 0.0223; neighbours 2 Nb at 1.87–2.13 Å, 3 Na at 2.41–2.86 Å
O ×4 at 0.2751 0.1815 0.6293; neighbours 2 Nb at 1.90–2.07 Å, 2 Na at 2.44 Å
O ×4 at 0.9517 0.0433 0.9882; neighbours 2 Nb at 1.87–2.12 Å, 3 Na at 2.37–2.97 Å
O ×4 at 0.0309 0.5408 0.2373; neighbours 2 Nb at 1.87–2.13 Å, 3 Na at 2.52–2.67 Å
O ×4 at 0.5446 0.0407 0.7717; neighbours 2 Nb at 1.88–2.10 Å, 3 Na at 2.32–2.76 Å
Volume 58.8 Å³ per formula unit, formation energy -2.723 eV/atom